RbPrA2, A = O, S and Se, space group R-3m (No. 166) (computed, from a machine-learned potential, ±3 kJ/mol per atom)

| compound | a (Å) | c (Å) | A–Pr distance (Å) | formation energy (kJ/mol) |
| --- | --- | --- | --- | --- |
| RbPrO2 | 3.645 | 19.400 | 2.41 | -1118 |
| RbPrS2 | 4.193 | 22.710 | 2.85 | -820 |
| RbPrSe2 | 4.336 | 23.574 | 2.97 | -774 |


RbTlM3, M = F, Cl and I, space group Fm-3m (No. 225) (±0.03 eV per atom)

compound: RbTlF3, RbTlCl3, RbTlI3
a (Å): 9.408, 10.958, 12.162
volume per formula unit (Å³): 104.1, 164.5, 224.9
M–Tl distance (Å): 2.13, 2.55, 2.95
formation energy (eV per formula unit): -11.52, -7.20, -4.32


Yb3R, R = Hf, W, Re and Os, space group Fm-3m (No. 225) (±1.2 kcal/mol per atom)

- Yb3Hf: a 7.764 Å, formation energy 35 kcal/mol
- Yb3W: a 7.264 Å, formation energy 69 kcal/mol
- Yb3Re: a 7.136 Å, formation energy 48 kcal/mol
- Yb3Os: a 7.091 Å, formation energy 26 kcal/mol


Yb3R, R = Cr, Mo and W, space group Fm-3m (No. 225) (±0.05 eV per atom)

| compound | a (Å) | volume per formula unit (Å³) | R–Yb distance (Å) | formation energy (eV per formula unit) |
| --- | --- | --- | --- | --- |
| Yb3Cr | 7.830 | 120.0 | 3.39 | 1.46 |
| Yb3Mo | 7.327 | 98.3 | 3.17 | 2.45 |
| Yb3W | 7.264 | 95.8 | 3.15 | 2.99 |